# Crystal structure (computed, ±5 kJ/mol per atom)

### Ba2MgTl
Space group Fm-3m (No. 225), 16 atoms in the conventional cell
Cell: a = 8.461 Å
Ba ×8 at 0.7500 0.2500 0.2500; neighbours 4 Mg at 3.66 Å, 4 Tl at 3.66 Å, 6 Ba at 4.23 Å
Mg ×4 at 0.0000 0.0000 0.5000; neighbours 8 Ba at 3.66 Å
Tl ×4 at 0.5000 0.0000 0.5000; neighbours 8 Ba at 3.66 Å
Volume 151.4 Å³ per formula unit, formation energy −120 kJ/mol